## Crystal structures (computed, ±0.7 kcal/mol per atom)

Fe7Si8O24
Space group C2/m (No. 12), 78 atoms in the conventional cell
Cell: a = 9.415 Å, b = 18.199 Å, c = 5.302 Å, β = 102.08 °
Fe ×4 at 0.0000 0.7470 0.5000; neighbours 4 O at 1.97–2.12 Å
Fe ×4 at 0.0000 0.8220 0.0000; neighbours 6 O at 2.07–2.15 Å
Fe ×2 at 0.0000 0.0000 0.0000; neighbours 6 O at 2.01–2.17 Å
Fe ×4 at 0.0000 0.9223 0.5000; neighbours 6 O at 1.93–2.16 Å
Si ×8 at 0.2935 0.9165 0.2766; neighbours 4 O at 1.60–1.63 Å
Si ×8 at 0.1984 0.6653 0.2219; neighbours 4 O at 1.61–1.63 Å
O ×8 at 0.1420 0.6158 0.4382; neighbours 2 Si at 1.62 Å
O ×4 at 0.3459 0.0000 0.2625; neighbours 2 Si at 1.60 Å
O ×4 at 0.6045 0.5000 0.7059; neighbours 3 Fe at 1.93–2.01 Å
O ×8 at 0.3536 0.8675 0.0673; neighbours 2 Si at 1.62 Å
O ×8 at 0.1200 0.7434 0.2367; neighbours 1 Si at 1.61 Å, 2 Fe at 1.97–2.07 Å
O ×8 at 0.1175 0.9104 0.2193; neighbours 1 Si at 1.63 Å, 3 Fe at 2.04–2.17 Å
O ×8 at 0.3757 0.6668 0.2933; neighbours 1 Si at 1.63 Å, 3 Fe at 2.12–2.16 Å
Volume 444.1 Å³ per formula unit, formation energy -2284 kcal/mol

Fe7SiO10
Space group P1 (No. 1), 36 atoms in the conventional cell
Cell: a = 2.965 Å, b = 5.957 Å, c = 21.384 Å, α = 98.00 °, β = 90.02 °, γ = 90.20 °
Fe ×1 at 0.7460 0.1542 0.5518; neighbours 6 O at 2.01–2.40 Å
Fe ×1 at 0.2513 0.6572 0.0541; neighbours 6 O at 1.99–2.19 Å
Fe ×1 at 0.2512 0.5473 0.8399; neighbours 6 O at 2.01–2.41 Å
Fe ×1 at 0.7505 0.4527 0.1601; neighbours 6 O at 2.01–2.41 Å
Fe ×1 at 0.7462 0.6395 0.5543; neighbours 6 O at 2.03–2.22 Å
Fe ×1 at 0.2453 0.3605 0.4457; neighbours 6 O at 2.03–2.23 Å
Fe ×1 at 0.7502 0.3428 0.9459; neighbours 6 O at 1.99–2.19 Å
Fe ×1 at 0.2459 0.8457 0.4482; neighbours 6 O at 2.01–2.40 Å
Fe ×1 at 0.7514 0.0302 0.8037; neighbours 4 O at 1.84–1.89 Å
Fe ×1 at 0.2500 0.9698 0.1963; neighbours 4 O at 1.84–1.89 Å
Fe ×1 at 0.2498 0.9615 0.6595; neighbours 6 O at 1.96–2.22 Å
Fe ×1 at 0.7486 0.0386 0.3405; neighbours 6 O at 1.96–2.21 Å
Fe ×1 at 0.2500 0.1454 0.0541; neighbours 6 O at 1.97–2.09 Å
Fe ×1 at 0.7516 0.8546 0.9459; neighbours 6 O at 1.97–2.09 Å
Si ×1 at 0.2500 0.5258 0.3072; neighbours 4 O at 1.60–1.72 Å
Si ×1 at 0.7526 0.4741 0.6928; neighbours 4 O at 1.60–1.72 Å
O ×1 at 0.2505 0.6159 0.9537; neighbours 6 Fe at 2.08–2.41 Å
O ×1 at 0.7511 0.3841 0.0463; neighbours 6 Fe at 2.08–2.41 Å
O ×1 at 0.2510 0.0909 0.9553; neighbours 5 Fe at 2.03–2.14 Å
O ×1 at 0.7506 0.9092 0.0447; neighbours 5 Fe at 2.03–2.14 Å
O ×1 at 0.7367 0.7902 0.8528; neighbours 4 Fe at 1.89–2.10 Å
O ×1 at 0.2650 0.2097 0.1472; neighbours 4 Fe at 1.89–2.10 Å
O ×1 at 0.7666 0.3193 0.8519; neighbours 4 Fe at 1.88–2.09 Å
O ×1 at 0.2352 0.6807 0.1481; neighbours 4 Fe at 1.88–2.09 Å
O ×1 at 0.2511 0.0013 0.7521; neighbours 3 Fe at 1.84–1.96 Å
O ×1 at 0.7503 0.9986 0.2479; neighbours 3 Fe at 1.84–1.96 Å
O ×1 at 0.2529 0.4978 0.7342; neighbours 2 Si at 1.72 Å, 1 Fe at 2.24 Å
O ×1 at 0.7497 0.5022 0.2658; neighbours 2 Si at 1.72 Å, 1 Fe at 2.24 Å
O ×1 at 0.7515 0.6830 0.6522; neighbours 1 Si at 1.61 Å, 3 Fe at 2.07–2.22 Å
O ×1 at 0.2499 0.3170 0.3478; neighbours 1 Si at 1.61 Å, 3 Fe at 2.07–2.21 Å
O ×1 at 0.7535 0.2227 0.6544; neighbours 1 Si at 1.60 Å, 3 Fe at 2.16–2.18 Å
O ×1 at 0.2515 0.7773 0.3456; neighbours 1 Si at 1.60 Å, 3 Fe at 2.15–2.18 Å
O ×1 at 0.2669 0.9100 0.5616; neighbours 6 Fe at 2.06–2.40 Å
O ×1 at 0.7660 0.0898 0.4384; neighbours 6 Fe at 2.07–2.40 Å
O ×1 at 0.7296 0.6180 0.4589; neighbours 5 Fe at 2.01–2.16 Å
O ×1 at 0.2297 0.3822 0.5411; neighbours 5 Fe at 2.01–2.15 Å
Volume 187.0 Å³ per formula unit, formation energy -732 kcal/mol